Relaxed crystal structure (calculated, machine-learned potential, ±0.05 eV per atom)

KCN
Space group P1 (No. 1), 6 atoms in the conventional cell
Cell: a = 4.255 Å, b = 4.455 Å, c = 8.158 Å, α = 105.32 °, β = 90.50 °, γ = 117.25 °
K ×1 at 0.7093 0.4390 0.7541; neighbours 5 N at 2.82–3.33 Å
K ×1 at 0.2974 0.5813 0.2595; neighbours 4 N at 2.82–3.08 Å
C ×1 at 0.9596 0.9350 0.5485; neighbours 1 N at 1.17 Å
C ×1 at 0.5732 0.1139 0.0509; neighbours 1 N at 1.17 Å
N ×1 at 0.0556 0.0852 0.4452; neighbours 1 C at 1.17 Å, 5 K at 2.82–3.33 Å
N ×1 at 0.4048 0.8457 0.9417; neighbours 1 C at 1.17 Å, 4 K at 2.82–3.17 Å
Volume 65.5 Å³ per formula unit, formation energy -1.21 eV per formula unit